## Crystal structures (computed, ±0.03 eV/atom)

NaAl3S2O14
Space group C2 (No. 5), 40 atoms in the conventional cell
Cell: a = 11.107 Å, b = 7.012 Å, c = 6.842 Å, β = 118.94 °
Na ×2 at 0.0000 0.8792 0.5000; neighbours 8 O at 2.46–2.72 Å
Al ×2 at 0.0000 0.9856 0.0000; neighbours 6 O at 1.85–1.89 Å
Al ×4 at 0.7894 0.2640 0.0059; neighbours 6 O at 1.85–1.94 Å
S ×4 at 0.7864 0.4881 0.3873; neighbours 4 O at 1.41–1.50 Å
O ×4 at 0.8595 0.4996 0.6228; neighbours 1 S at 1.41 Å
O ×4 at 0.1552 0.3426 0.7021; neighbours 1 S at 1.49 Å, 1 Al at 1.87 Å
O ×4 at 0.3627 0.4422 0.7007; neighbours 1 S at 1.50 Å, 1 Al at 1.89 Å, 1 Na at 2.54 Å
O ×4 at 0.2105 0.6763 0.7128; neighbours 1 S at 1.49 Å, 1 Al at 1.86 Å, 1 Na at 2.51 Å
O ×4 at 0.1146 0.8686 0.9106; neighbours 1 O at 1.52 Å, 2 Al at 1.85–1.87 Å, 1 Na at 2.46 Å
O ×4 at 0.7131 0.5071 0.8901; neighbours 1 O at 1.52 Å, 2 Al at 1.90–1.94 Å, 1 Na at 2.72 Å
O ×4 at 0.0280 0.2295 0.9202; neighbours 1 O at 1.49 Å, 2 Al at 1.85 Å
Volume 233.2 Å³ per formula unit, formation energy -1.894 eV/atom

---

NaAlS2O19
Space group P1 (No. 1), 46 atoms in the conventional cell
Cell: a = 7.227 Å, b = 8.713 Å, c = 10.754 Å, α = 83.28 °, β = 70.77 °, γ = 88.74 °
Na ×1 at 0.0369 0.0972 0.9880; neighbours 6 O at 2.27–2.56 Å
Na ×1 at 0.9839 0.5991 0.9760; neighbours 7 O at 2.27–2.90 Å
Al ×1 at 0.5173 0.7761 0.4955; neighbours 4 O at 1.76 Å
Al ×1 at 0.0085 0.2840 0.4958; neighbours 4 O at 1.76 Å
S ×1 at 0.3700 0.5067 0.7289; neighbours 4 O at 1.42–1.61 Å
S ×1 at 0.1073 0.0664 0.2800; neighbours 4 O at 1.42–1.61 Å
S ×1 at 0.6259 0.5655 0.2719; neighbours 4 O at 1.42–1.61 Å
S ×1 at 0.9060 0.0129 0.7355; neighbours 4 O at 1.42–1.59 Å
O ×1 at 0.5608 0.4047 0.7195; neighbours 1 O at 1.50 Å, 1 S at 1.61 Å
O ×1 at 0.3185 0.0656 0.3000; neighbours 1 O at 1.47 Å, 1 S at 1.61 Å
O ×1 at 0.3966 0.5731 0.2878; neighbours 1 O at 1.46 Å, 1 S at 1.61 Å
O ×1 at 0.7164 0.9501 0.7117; neighbours 1 O at 1.53 Å, 1 S at 1.59 Å
O ×1 at 0.3012 0.5281 0.8669; neighbours 1 S at 1.44 Å, 1 Na at 2.31 Å
O ×1 at 0.1530 0.1506 0.1502; neighbours 1 S at 1.44 Å, 1 Na at 2.27 Å
O ×1 at 0.7102 0.6497 0.1428; neighbours 1 S at 1.44 Å, 1 Na at 2.27 Å
O ×1 at 0.8274 0.0522 0.8687; neighbours 1 S at 1.44 Å, 1 Na at 2.35 Å
O ×1 at 0.2407 0.4296 0.6814; neighbours 1 S at 1.42 Å
O ×1 at 0.9826 0.1596 0.3832; neighbours 1 S at 1.49 Å, 1 Al at 1.77 Å
O ×1 at 0.6465 0.6547 0.3766; neighbours 1 S at 1.49 Å, 1 Al at 1.76 Å
O ×1 at 0.0528 0.8985 0.7122; neighbours 1 S at 1.42 Å
O ×1 at 0.4475 0.6564 0.6483; neighbours 1 S at 1.49 Å, 1 Al at 1.77 Å
O ×1 at 0.0344 0.9132 0.2969; neighbours 1 S at 1.42 Å
O ×1 at 0.6820 0.4099 0.2899; neighbours 1 S at 1.42 Å
O ×1 at 0.9688 0.1568 0.6429; neighbours 1 S at 1.49 Å, 1 Al at 1.77 Å
O ×1 at 0.3253 0.8432 0.4382; neighbours 1 O at 1.41 Å, 1 Al at 1.76 Å
O ×1 at 0.8379 0.4352 0.5308; neighbours 1 O at 1.41 Å, 1 Al at 1.77 Å
O ×1 at 0.6549 0.9306 0.5159; neighbours 1 O at 1.39 Å, 1 Al at 1.77 Å
O ×1 at 0.2514 0.3526 0.4208; neighbours 1 O at 1.42 Å, 1 Al at 1.76 Å
O ×1 at 0.3739 0.1192 0.6743; neighbours 1 O at 1.20 Å
O ×1 at 0.0553 0.5732 0.2508; neighbours 1 O at 1.21 Å
O ×1 at 0.6987 0.0748 0.2515; neighbours 1 O at 1.21 Å
O ×1 at 0.8648 0.5840 0.7785; neighbours 1 O at 1.21 Å, 1 Na at 2.56 Å
O ×1 at 0.7872 0.8800 0.5806; neighbours 2 O at 1.39–1.53 Å
O ×1 at 0.2846 0.5116 0.4240; neighbours 2 O at 1.42–1.46 Å
O ×1 at 0.2930 0.0037 0.4378; neighbours 2 O at 1.41–1.47 Å
O ×1 at 0.6474 0.3695 0.5786; neighbours 2 O at 1.41–1.50 Å
O ×1 at 0.1654 0.8269 0.0009; neighbours 1 O at 1.28 Å, 2 Na at 2.49–2.52 Å
O ×1 at 0.8295 0.3289 0.0079; neighbours 1 O at 1.28 Å, 2 Na at 2.47–2.57 Å
O ×1 at 0.3345 0.1040 0.7930; neighbours 1 O at 1.20 Å, 1 Na at 2.46 Å
O ×1 at 0.1200 0.4968 0.1597; neighbours 1 O at 1.21 Å, 1 Na at 2.55 Å
O ×1 at 0.7229 0.9878 0.1680; neighbours 1 O at 1.21 Å, 1 Na at 2.56 Å
O ×1 at 0.7121 0.6469 0.8288; neighbours 1 O at 1.21 Å, 1 Na at 2.90 Å
O ×1 at 0.3299 0.7913 0.0173; neighbours 2 O at 1.25–1.28 Å
O ×1 at 0.5287 0.3916 0.0390; neighbours 1 O at 1.24 Å
O ×1 at 0.4376 0.9005 0.0186; neighbours 1 O at 1.25 Å
O ×1 at 0.6501 0.2870 0.0343; neighbours 2 O at 1.24–1.28 Å
Volume 317.4 Å³ per formula unit, formation energy -0.804 eV/atom

---

Na8Al12SO28
Space group P1 (No. 1), 49 atoms in the conventional cell
Cell: a = 9.199 Å, b = 9.380 Å, c = 9.423 Å, α = 89.22 °, β = 89.18 °, γ = 88.57 °
Na ×1 at 0.8054 0.8016 0.1947; neighbours 6 O at 2.27–2.98 Å
Na ×1 at 0.1823 0.8108 0.7983; neighbours 5 O at 2.31–2.66 Å
Na ×1 at 0.1812 0.2021 0.1325; neighbours 5 O at 2.43–2.66 Å
Na ×1 at 0.7990 0.1634 0.8184; neighbours 7 O at 2.36–3.05 Å
Na ×1 at 0.2322 0.2235 0.7802; neighbours 5 O at 2.26–3.03 Å
Na ×1 at 0.7845 0.2220 0.2199; neighbours 4 O at 2.36–2.40 Å
Na ×1 at 0.7764 0.7734 0.7732; neighbours 4 O at 2.26–2.36 Å
Na ×1 at 0.2149 0.7839 0.2285; neighbours 4 O at 2.32–2.38 Å
Al ×1 at 0.2548 0.9876 0.5042; neighbours 4 O at 1.71–1.84 Å
Al ×1 at 0.7412 0.0170 0.5105; neighbours 4 O at 1.72–1.85 Å
Al ×1 at 0.0176 0.5041 0.7413; neighbours 4 O at 1.71–1.85 Å
Al ×1 at 0.4978 0.0113 0.7391; neighbours 4 O at 1.71–1.88 Å
Al ×1 at 0.9806 0.5068 0.2650; neighbours 4 O at 1.71–1.84 Å
Al ×1 at 0.5087 0.9858 0.2594; neighbours 4 O at 1.72–1.85 Å
Al ×1 at 0.5043 0.2591 0.9880; neighbours 4 O at 1.71–1.84 Å
Al ×1 at 0.2547 0.5147 0.9912; neighbours 4 O at 1.71–1.86 Å
Al ×1 at 0.5020 0.7418 0.0140; neighbours 4 O at 1.72–1.89 Å
Al ×1 at 0.7418 0.5050 0.0118; neighbours 4 O at 1.71–1.85 Å
Al ×1 at 0.9806 0.2599 0.5137; neighbours 4 O at 1.72–1.85 Å
Al ×1 at 0.0124 0.7381 0.5075; neighbours 4 O at 1.71–1.83 Å
S ×1 at 0.0127 0.9954 0.9934; neighbours 4 O at 1.47–1.48 Å
O ×1 at 0.1637 0.0267 0.9472; neighbours 1 S at 1.48 Å, 3 Na at 2.43–2.50 Å
O ×1 at 0.9425 0.1300 0.0422; neighbours 1 S at 1.48 Å, 3 Na at 2.36–2.52 Å
O ×1 at 0.9322 0.9404 0.8724; neighbours 1 S at 1.47 Å, 3 Na at 2.36–2.66 Å
O ×1 at 0.0173 0.8898 0.1097; neighbours 1 S at 1.47 Å, 2 Na at 2.27–2.34 Å
O ×1 at 0.3447 0.0546 0.6455; neighbours 2 Al at 1.71 Å, 1 Na at 2.26 Å
O ×1 at 0.6581 0.0419 0.3490; neighbours 2 Al at 1.72 Å, 2 Na at 2.38–2.98 Å
O ×1 at 0.6441 0.9401 0.6482; neighbours 2 Al at 1.71 Å, 2 Na at 2.28–3.05 Å
O ×1 at 0.0532 0.3460 0.6559; neighbours 2 Al at 1.72 Å, 1 Na at 2.31 Å
O ×1 at 0.3448 0.9635 0.3453; neighbours 2 Al at 1.72 Å, 1 Na at 2.38 Å
O ×1 at 0.0441 0.6508 0.3517; neighbours 2 Al at 1.71 Å, 2 Na at 2.32–2.98 Å
O ×1 at 0.9609 0.3466 0.3524; neighbours 2 Al at 1.72 Å, 1 Na at 2.40 Å
O ×1 at 0.9395 0.6416 0.6454; neighbours 2 Al at 1.71 Å, 1 Na at 2.26 Å
O ×1 at 0.3382 0.3480 0.9771; neighbours 2 Al at 1.73 Å, 2 Na at 2.43–2.47 Å
O ×1 at 0.3457 0.6547 0.0599; neighbours 2 Al at 1.71 Å, 1 Na at 2.32 Å
O ×1 at 0.6558 0.3465 0.0382; neighbours 2 Al at 1.71 Å, 2 Na at 2.37–2.98 Å
O ×1 at 0.6439 0.6460 0.9384; neighbours 2 Al at 1.72 Å, 1 Na at 2.30 Å
O ×1 at 0.1533 0.5653 0.8468; neighbours 2 Al at 1.72 Å, 1 Na at 2.36 Å
O ×1 at 0.8405 0.5575 0.1547; neighbours 2 Al at 1.72 Å, 1 Na at 2.34 Å
O ×1 at 0.8904 0.4565 0.8864; neighbours 2 Al at 1.85 Å, 1 Na at 2.98 Å
O ×1 at 0.5431 0.1431 0.8536; neighbours 2 Al at 1.71 Å, 2 Na at 2.38–3.03 Å
O ×1 at 0.1124 0.4626 0.1221; neighbours 2 Al at 1.84 Å, 1 Na at 2.51 Å
O ×1 at 0.5597 0.8550 0.1420; neighbours 2 Al at 1.72 Å, 1 Na at 2.36 Å
O ×1 at 0.4621 0.1269 0.1280; neighbours 2 Al at 1.84 Å, 1 Na at 2.66 Å
O ×1 at 0.4465 0.8549 0.8555; neighbours 2 Al at 1.88 Å, 1 Na at 2.54 Å
O ×1 at 0.1063 0.1139 0.4577; neighbours 2 Al at 1.84 Å
O ×1 at 0.1497 0.8465 0.5582; neighbours 2 Al at 1.72 Å, 1 Na at 2.31 Å
O ×1 at 0.8370 0.1587 0.5697; neighbours 2 Al at 1.72 Å, 1 Na at 2.36 Å
O ×1 at 0.8853 0.8850 0.4620; neighbours 2 Al at 1.83 Å, 1 Na at 2.76 Å
Volume 812.6 Å³ per formula unit, formation energy -2.543 eV/atom

---

NaAlS2O19
Space group P1 (No. 1), 46 atoms in the conventional cell
Cell: a = 7.866 Å, b = 8.507 Å, c = 10.495 Å, α = 76.44 °, β = 71.83 °, γ = 89.51 °
Na ×1 at 0.9609 0.6608 0.9533; neighbours 7 O at 2.23–2.75 Å
Na ×1 at 0.9962 0.1601 0.9282; neighbours 6 O at 2.26–2.55 Å
Al ×1 at 0.2603 0.4862 0.4717; neighbours 4 O at 1.76–1.79 Å
Al ×1 at 0.7063 0.9590 0.5264; neighbours 4 O at 1.76–1.78 Å
S ×1 at 0.9598 0.9875 0.6958; neighbours 4 O at 1.41–1.61 Å
S ×1 at 0.6450 0.4889 0.2895; neighbours 4 O at 1.41–1.62 Å
S ×1 at 0.0234 0.9740 0.2633; neighbours 4 O at 1.41–1.61 Å
S ×1 at 0.2875 0.5020 0.7549; neighbours 4 O at 1.41–1.62 Å
O ×1 at 0.7953 0.9487 0.6644; neighbours 1 S at 1.49 Å, 1 Al at 1.78 Å
O ×1 at 0.4493 0.5195 0.3219; neighbours 1 S at 1.50 Å, 1 Al at 1.76 Å
O ×1 at 0.1126 0.1011 0.2884; neighbours 1 S at 1.41 Å
O ×1 at 0.4171 0.4558 0.8215; neighbours 1 S at 1.41 Å
O ×1 at 0.9326 0.9231 0.8415; neighbours 1 S at 1.45 Å, 2 Na at 2.31–2.51 Å
O ×1 at 0.7344 0.5566 0.1456; neighbours 1 S at 1.43 Å, 1 Na at 2.23 Å
O ×1 at 0.9912 0.9964 0.1332; neighbours 1 S at 1.43 Å, 1 Na at 2.26 Å
O ×1 at 0.1027 0.4443 0.8296; neighbours 1 S at 1.45 Å, 2 Na at 2.44–2.55 Å
O ×1 at 0.1183 0.9574 0.5990; neighbours 1 S at 1.41 Å
O ×1 at 0.7170 0.5216 0.3886; neighbours 1 S at 1.41 Å
O ×1 at 0.8542 0.9093 0.3793; neighbours 1 S at 1.50 Å, 1 Al at 1.76 Å
O ×1 at 0.3423 0.4747 0.6140; neighbours 1 S at 1.48 Å, 1 Al at 1.79 Å
O ×1 at 0.9552 0.1767 0.6949; neighbours 1 O at 1.49 Å, 1 S at 1.61 Å, 1 Na at 2.54 Å
O ×1 at 0.6472 0.2982 0.2918; neighbours 1 O at 1.47 Å, 1 S at 1.62 Å
O ×1 at 0.1434 0.8202 0.2598; neighbours 1 O at 1.48 Å, 1 S at 1.61 Å
O ×1 at 0.2677 0.6959 0.7326; neighbours 1 O at 1.44 Å, 1 S at 1.62 Å, 1 Na at 2.73 Å
O ×1 at 0.9847 0.2720 0.5498; neighbours 2 O at 1.40–1.49 Å
O ×1 at 0.5340 0.2065 0.4294; neighbours 2 O at 1.41–1.47 Å
O ×1 at 0.1967 0.7853 0.3863; neighbours 2 O at 1.41–1.48 Å
O ×1 at 0.4341 0.7795 0.7170; neighbours 2 O at 1.43 Å
O ×1 at 0.7962 0.5077 0.7114; neighbours 1 O at 1.21 Å
O ×1 at 0.5379 0.9809 0.2637; neighbours 1 O at 1.21 Å
O ×1 at 0.0942 0.4487 0.2241; neighbours 1 O at 1.21 Å
O ×1 at 0.4511 0.1032 0.8148; neighbours 1 O at 1.20 Å
O ×1 at 0.1045 0.6356 0.4680; neighbours 1 O at 1.41 Å, 1 Al at 1.76 Å
O ×1 at 0.5430 0.7968 0.5767; neighbours 1 O at 1.43 Å, 1 Al at 1.76 Å
O ×1 at 0.1697 0.2933 0.4837; neighbours 1 O at 1.40 Å, 1 Al at 1.76 Å
O ×1 at 0.6474 0.1611 0.5106; neighbours 1 O at 1.41 Å, 1 Al at 1.76 Å
O ×1 at 0.5957 0.2964 0.0314; neighbours 2 O at 1.25–1.28 Å
O ×1 at 0.3691 0.6951 0.0116; neighbours 2 O at 1.26–1.28 Å
O ×1 at 0.7747 0.5929 0.7914; neighbours 1 O at 1.21 Å, 1 Na at 2.72 Å
O ×1 at 0.5885 0.8740 0.2059; neighbours 1 O at 1.21 Å
O ×1 at 0.0879 0.4206 0.1183; neighbours 1 O at 1.21 Å, 1 Na at 2.75 Å
O ×1 at 0.3143 0.1189 0.7858; neighbours 1 O at 1.20 Å, 1 Na at 2.55 Å
O ×1 at 0.4284 0.2769 0.0791; neighbours 1 O at 1.25 Å
O ×1 at 0.6768 0.1858 0.9767; neighbours 1 O at 1.28 Å, 1 Na at 2.42 Å
O ×1 at 0.5132 0.7771 0.9852; neighbours 1 O at 1.26 Å
O ×1 at 0.2379 0.7735 0.9899; neighbours 1 O at 1.28 Å, 1 Na at 2.56 Å
Volume 323.6 Å³ per formula unit, formation energy -0.819 eV/atom

---

Na6Sc2Al2Si3S3O24
Space group P1 (No. 1), 120 atoms in the conventional cell
Cell: a = 8.750 Å, b = 8.771 Å, c = 22.020 Å, α = 88.84 °, β = 87.06 °, γ = 60.24 °
Na: neighbours 5 to 9 O at 2.22–3.04 Å
Sc: neighbours 6 O at 1.93–2.34 Å
Al: neighbours 4 to 6 O at 1.72–2.29 Å
Si: neighbours 4 O at 1.60–1.67 Å
S: neighbours 4 O at 1.43–1.50 Å
O: neighbours 0 to 1 Si at 1.60–1.67 Å, 0 to 1 Al at 1.72–2.29 Å, 0 to 3 Na at 2.22–3.04 Å, 0 to 1 S at 1.43–1.50 Å, 0 to 1 Sc at 1.93–2.34 Å
Volume 488.4 Å³ per formula unit, formation energy -2.645 eV/atom

---

Na2ScAlSiS2O12
Space group P1 (No. 1), 114 atoms in the conventional cell
Cell: a = 8.586 Å, b = 8.604 Å, c = 21.905 Å, α = 90.80 °, β = 90.09 °, γ = 119.36 °
Na: neighbours 5 to 8 O at 2.20–3.04 Å
Sc: neighbours 6 O at 1.89–2.36 Å
Al: neighbours 5 to 6 O at 1.73–2.17 Å
Si: neighbours 4 O at 1.60–1.65 Å
S: neighbours 4 O at 1.44–1.49 Å
O: neighbours 0 to 1 S at 1.44–1.49 Å, 0 to 1 Al at 1.73–2.17 Å, 0 to 2 Na at 2.20–3.04 Å, 0 to 1 Si at 1.60–1.65 Å, 0 to 1 Sc at 1.89–2.36 Å
Volume 235.0 Å³ per formula unit, formation energy -2.531 eV/atom

---

Na14Sc4Al4Si7S5O48
Space group P1 (No. 1), 246 atoms in the conventional cell
Cell: a = 8.780 Å, b = 15.275 Å, c = 21.544 Å, α = 90.47 °, β = 90.23 °, γ = 90.19 °
Na: neighbours 6 to 9 O at 2.22–3.04 Å
Sc: neighbours 6 O at 1.92–2.36 Å
Al: neighbours 5 to 6 O at 1.76–2.33 Å
Si: neighbours 4 O at 1.60–1.67 Å
S: neighbours 4 O at 1.44–1.49 Å
O: neighbours 0 to 1 Si at 1.60–1.67 Å, 0 to 1 Al at 1.76–2.33 Å, 0 to 4 Na at 2.22–3.04 Å, 0 to 1 S at 1.44–1.49 Å, 0 to 1 Sc at 1.92–2.36 Å
Volume 963.1 Å³ per formula unit, formation energy -2.699 eV/atom

---

Na10Sc4Al4Si5S7O48
Space group P1 (No. 1), 234 atoms in the conventional cell
Cell: a = 8.751 Å, b = 15.035 Å, c = 21.816 Å, α = 89.03 °, β = 89.19 °, γ = 89.73 °
Na: neighbours 5 to 9 O at 2.18–3.05 Å
Sc: neighbours 6 O at 1.89–2.41 Å
Al: neighbours 5 to 6 O at 1.71–2.26 Å
Si: neighbours 4 O at 1.59–1.66 Å
S: neighbours 4 O at 1.44–1.51 Å
O: neighbours 0 to 1 S at 1.44–1.51 Å, 0 to 1 Sc at 1.89–2.41 Å, 0 to 3 Na at 2.18–3.05 Å, 0 to 1 Al at 1.71–2.26 Å, 0 to 1 Si at 1.59–1.66 Å
Volume 956.5 Å³ per formula unit, formation energy -2.585 eV/atom